Crystal structures (calculated, ±0.05 eV per atom)

HfFeSi
Space group Pnma (No. 62), 12 atoms in the conventional cell
Cell: a = 6.311 Å, b = 3.944 Å, c = 6.991 Å
Hf ×4 at 0.4986 0.7500 0.3030
Fe ×4 at 0.6577 0.7500 0.9382
Si ×4 at 0.7880 0.7500 0.6084
Volume 43.5 Å³ per formula unit, formation energy -2.31 eV per formula unit

VOs2Si
Space group Fm-3m (No. 225), 16 atoms in the conventional cell
Cell: a = 5.928 Å
V ×4 at 0.5000 0.5000 0.5000
Si ×4 at 0.0000 0.0000 0.0000
Os ×8 at 0.7500 0.2500 0.2500
Volume 52.1 Å³ per formula unit, formation energy -1.16 eV per formula unit

CrRe3
Space group Pm-3m (No. 221), 4 atoms in the conventional cell
Cell: a = 3.835 Å
Cr ×1 at 0.5000 0.5000 0.5000
Re ×3 at 0.5000 0.0000 0.0000
Volume 56.4 Å³ per formula unit, formation energy 0.68 eV per formula unit